# Relaxed crystal structures (computed, ±0.7 kcal/mol per atom)

### KErP4O12
Space group P2_1 (No. 4), 36 atoms in the conventional cell
Cell: a = 7.182 Å, b = 8.226 Å, c = 7.804 Å, β = 91.69 °
K ×2 at 0.2683 0.8139 0.7203
Er ×2 at 0.2367 0.5021 0.2430
P ×2 at 0.9011 0.5862 0.9035
P ×2 at 0.9980 0.8514 0.3802
P ×2 at 0.6157 0.7483 0.4021
P ×2 at 0.4376 0.8778 0.0958
O ×2 at 0.9145 0.7497 0.8262
O ×2 at 0.9745 0.5577 0.0808
O ×2 at 0.9649 0.9531 0.5336
O ×2 at 0.1684 0.7492 0.3854
O ×2 at 0.9899 0.9601 0.2127
O ×2 at 0.5250 0.5927 0.3531
O ×2 at 0.4641 0.3904 0.7189
O ×2 at 0.3122 0.0362 0.1088
O ×2 at 0.4227 0.4049 0.0374
O ×2 at 0.6801 0.2309 0.9275
O ×2 at 0.3884 0.3041 0.4178
O ×2 at 0.1755 0.2366 0.6574
Volume 230.4 Å³ per formula unit, formation energy -1157 kcal/mol

---

### K2Er2P3O12
Space group P1 (No. 1), 76 atoms in the conventional cell
Cell: a = 10.291 Å, b = 10.350 Å, c = 10.351 Å, α = 88.90 °, β = 88.76 °, γ = 89.64 °
K: neighbours 9 to 13 O at 2.69–3.53 Å
Er: neighbours 6 to 7 O at 2.14–2.57 Å
P: neighbours 4 O at 1.50–1.60 Å
O: neighbours 1 P at 1.50–1.60 Å, 1 to 2 Er at 2.14–2.57 Å, 0 to 3 K at 2.69–3.53 Å
Volume 275.5 Å³ per formula unit, formation energy -1293 kcal/mol